Lowest-energy products of mixtures of solids, 0 K (computed, machine-learned potential)

CrTe3 + TiTe2: no products of lower energy found
PtS + Ag: no products of lower energy found
SbF5 + Au: no products of lower energy found
3 WSe2 + 4 Ti → 3 W + 2 Ti2Se3   -7.62 ± 0.5 eV
TmBr3 + KBr: no products of lower energy found
PCl3 + Ac → P + AcCl3   -8.18 ± 0.1 eV
CoCl2 + AuCl3: no products of lower energy found
2 LiF + BeF2 → Li2BeF4   -0.18 ± 0.05 eV
4 PuSe2 + W → 2 Pu2Se3 + WSe2   -1.38 ± 0.5 eV
CoI2 + Ba → Co + BaI2   -5.42 ± 0.08 eV


10 CrTe3 + 7 Al2Te3 → 7 Al2Te5 + 2 Cr5Te8   -5 ± 30 kcal/mol
3 HgO + 2 In → 3 Hg + In2O3   -158 ± 4 kcal/mol
Tm2S3 + 2 Dy → Tm + 2 DyS + TmS   -42 ± 6 kcal/mol
As2S3 + B2S3: no products of lower energy found
NaBr + LiBr: no products of lower energy found
5 WO2 + 8 K → 3 W + 2 K4WO5   -265 ± 10 kcal/mol